Relaxed crystal structures (calculated, from a machine-learned potential, ±1.2 kcal/mol per atom)

### SrP2O6
Space group P2_1/c (No. 14), 36 atoms in the conventional cell
Cell: a = 4.474 Å, b = 10.862 Å, c = 10.339 Å, β = 91.71 °
Sr ×4; neighbours 8 O at 2.43–2.89 Å
P ×4; neighbours 4 O at 1.48–1.60 Å
P ×4; neighbours 4 O at 1.47–1.63 Å
O ×4; neighbours 2 P at 1.60–1.63 Å, 1 Sr at 2.89 Å
O ×4; neighbours 1 P at 1.49 Å, 2 Sr at 2.52–2.59 Å
O ×4; neighbours 1 P at 1.48 Å, 2 Sr at 2.59–2.75 Å
O ×4; neighbours 1 P at 1.47 Å, 1 Sr at 2.43 Å
O ×4; neighbours 2 P at 1.59 Å
O ×4; neighbours 1 P at 1.48 Å, 2 Sr at 2.63–2.69 Å
Volume 125.6 Å³ per formula unit, formation energy -594 kcal/mol

### Y2TlIn
Space group Amm2 (No. 38), 8 atoms in the conventional cell
Cell: a = 3.490 Å, b = 8.416 Å, c = 7.014 Å
Y ×4; neighbours 4 In at 3.25 Å, 4 Tl at 3.25 Å, 6 Y at 3.49–4.46 Å
Tl ×2; neighbours 1 In at 3.21 Å, 8 Y at 3.25 Å, 2 Tl at 3.49 Å
In ×2; neighbours 1 Tl at 3.21 Å, 8 Y at 3.25 Å, 2 In at 3.49 Å
Volume 103.0 Å³ per formula unit, formation energy -53 kcal/mol